Crystal structures of LiCu2Cr2W4O16 (computed, ±4 kcal/mol)

1) C2, 268.2 Å³ per formula unit, relative energy 0.4 kcal/mol
   Li: 6 O at 1.96–2.02 Å
   Cr: 6 O at 1.95–2.13 Å
   Cu: 4 to 6 O at 2.08–2.46 Å
   W: 6 O at 1.78–2.34 Å
   O: 1 to 2 W at 1.78–2.34 Å, 0 to 1 Cr at 1.95–2.13 Å, 0 to 1 Cu at 2.08–2.46 Å, 0 to 1 Li at 1.96–2.02 Å
2) P1, 264.2 Å³ per formula unit, relative energy 0.0 kcal/mol
   Li: 6 O at 1.94–2.14 Å
   Cr: 6 O at 1.96–2.03 Å
   Cu: 5 to 6 O at 1.97–2.44 Å
   W: 6 O at 1.79–2.23 Å
   O: 1 to 2 W at 1.79–2.23 Å, 0 to 1 Cr at 1.96–2.03 Å, 0 to 1 Cu at 1.97–2.44 Å, 0 to 1 Li at 1.94–2.14 Å


Crystal structures of Cr2W3O12 (±3 kcal/mol)

A) Pbcn, 273.9 Å³ per formula unit, energy above the lowest 0.0 kcal/mol; a = 12.744 Å, b = 9.236 Å, c = 9.307 Å
   Cr: 6 O at 1.94–1.96 Å
   W: 4 O at 1.77 Å
   O: 1 W at 1.77 Å, 1 Cr at 1.94–1.96 Å

B) R-3, 286.5 Å³ per formula unit, energy above the lowest 1.0 kcal/mol; a = 9.196 Å, c = 23.474 Å
   Cr: 6 O at 1.94–1.96 Å
   W: 4 O at 1.77 Å
   O: 1 W at 1.77 Å, 1 Cr at 1.94–1.96 Å


Relaxed crystal structures (±0.03 eV per atom)

Mg2CrWO6
Space group R3 (No. 146), 30 atoms in the conventional cell
Cell: a = 5.083 Å, c = 13.687 Å
Mg ×3 at 0.3333 0.6667 0.3796; neighbours 6 O at 2.01–2.20 Å
Mg ×3 at 0.6667 0.3333 0.5447; neighbours 6 O at 2.02–2.17 Å
Cr ×3 at 0.0000 0.0000 0.5053; neighbours 6 O at 1.97–2.03 Å
W ×3 at 0.6667 0.3333 0.3385; neighbours 6 O at 1.93–2.00 Å
O ×9 at 0.2913 0.9705 0.5996; neighbours 1 W at 1.93 Å, 2 Mg at 2.02–2.20 Å, 1 Cr at 2.03 Å
O ×9 at 0.6900 0.0448 0.4324; neighbours 1 Cr at 1.97 Å, 1 W at 2.00 Å, 2 Mg at 2.01–2.17 Å
Volume 102.1 Å³ per formula unit, formation energy -25.34 eV per formula unit
Same arrangement of atoms: Ni2ScSbO6, Mn2FeTaO6, Mg2TaWO6, Mg2MoWO6

---

MgCrW2O8
Space group P1 (No. 1), 12 atoms in the conventional cell
Cell: a = 4.869 Å, b = 5.294 Å, c = 5.803 Å, α = 75.05 °, β = 88.62 °, γ = 73.67 °
Mg ×1 at 0.4710 0.1360 0.1955; neighbours 5 O at 1.95–2.27 Å
Cr ×1 at 0.0256 0.0904 0.7730; neighbours 6 O at 1.93–2.13 Å
W ×1 at 0.2881 0.5809 0.5866; neighbours 6 O at 1.74–2.22 Å
W ×1 at 0.7646 0.6024 0.9498; neighbours 6 O at 1.75–2.18 Å
O ×1 at 0.3556 0.8070 0.3310; neighbours 1 W at 1.74 Å, 1 Mg at 1.95 Å
O ×1 at 0.2240 0.3038 0.4869; neighbours 1 W at 1.81 Å, 1 Cr at 2.13 Å, 1 Mg at 2.27 Å
O ×1 at 0.3753 0.7957 0.8232; neighbours 1 Cr at 1.93 Å, 2 W at 1.94–2.11 Å
O ×1 at 0.1618 0.3429 0.9245; neighbours 1 Cr at 2.03 Å, 1 Mg at 2.06 Å, 2 W at 2.06–2.22 Å
O ×1 at 0.8107 0.9138 0.0312; neighbours 1 W at 1.90 Å, 1 Cr at 1.99 Å, 1 Mg at 2.11 Å
O ×1 at 0.7153 0.3721 0.2127; neighbours 1 W at 1.75 Å, 1 Mg at 1.97 Å
O ×1 at 0.6722 0.4002 0.7166; neighbours 2 W at 1.92–2.06 Å, 1 Cr at 1.98 Å
O ×1 at 0.9233 0.8139 0.6243; neighbours 2 W at 1.90–2.18 Å, 1 Cr at 2.05 Å
Volume 138.5 Å³ per formula unit, formation energy -27.56 eV per formula unit


Crystal structures of CrWO4 (±7 meV/atom)

A) Cmmm, 62.4 Å³ per formula unit, relative energy 44 meV/atom; a = 6.447 Å, b = 6.689 Å, c = 2.894 Å
   Cr (0.000, 0.000, 0.000): 6 O at 1.96 Å
   W (0.500, 0.000, 0.500): 6 O at 1.90–2.00 Å, 2 W at 2.89 Å
   O (0.000, 0.706, 0.000): 1 Cr at 1.97 Å, 2 W at 2.00 Å
   O (0.205, 0.000, 0.500): 1 W at 1.90 Å, 2 Cr at 1.96 Å

B) C2/m, 62.1 Å³ per formula unit, relative energy 0 meV/atom; a = 9.242 Å, b = 5.812 Å, c = 4.630 Å, β = 92.0 °
   Cr (0.760, 0.500, 0.490): 6 O at 1.96 Å
   W (0.000, 0.228, 0.000): 6 O at 1.90–2.02 Å, 1 W at 2.65 Å
   O (0.888, 0.000, 0.216): 1 Cr at 1.96 Å, 2 W at 1.98 Å
   O (0.906, 0.500, 0.192): 1 Cr at 1.97 Å, 2 W at 2.02 Å
   O (0.647, 0.744, 0.296): 1 W at 1.90 Å, 2 Cr at 1.96 Å